Relaxed crystal structure (calculated, machine-learned potential, ±3 kJ/mol per atom)

YCuTe2
Space group P2/m (No. 10), 8 atoms in the conventional cell
Cell: a = 6.857 Å, b = 4.297 Å, c = 7.435 Å, β = 90.87 °
Y ×1 at 0.5000 0.0000 0.0000; neighbours 6 Te at 3.07–3.12 Å, 4 Cu at 3.47 Å, 6 Y at 4.29 Å
Y ×1 at 0.5000 0.5000 0.5000; neighbours 6 Te at 3.01–3.05 Å, 2 Cu at 3.50 Å, 6 Y at 4.29 Å
Cu ×2 at 0.1441 0.5000 0.1583; neighbours 4 Te at 2.59–2.65 Å, 1 Cu at 3.05 Å, 3 Y at 3.47–3.50 Å
Te ×2 at 0.7639 0.0000 0.6625; neighbours 2 Cu at 2.60 Å, 3 Y at 3.05–3.12 Å
Te ×2 at 0.7579 0.5000 0.1767; neighbours 2 Cu at 2.59–2.65 Å, 3 Y at 3.01–3.07 Å
Volume 109.5 Å³ per formula unit, formation energy -429 kJ/mol

* * *

Mixtures of solids and their lowest-energy products at 0 K

Y2Te3 + Tl: no products of lower energy found

CO2 + Ac2O3: no products of lower energy found

Ac2O3 + U: no products of lower energy found

ZnTe + In2Te3 -> ZnIn2Te4
Formation energies (kcal/mol): ZnTe -28.0; In2Te3 -45.4; ZnIn2Te4 -77.8.
ΔE = 1×(-77.8) − 1×(-28.0) − 1×(-45.4) ≈ -4 ± 5 kcal/mol

* * *

Relaxed crystal structure (±0.03 eV/atom)

NaYTe4O10
Space group P4_2/nbc (No. 133), 64 atoms in the conventional cell, origin choice 2
Cell: a = 8.905 Å, c = 13.366 Å
Na ×4 at 0.7500 0.7500 0.7500; neighbours 6 O at 2.26–2.54 Å
Y ×4 at 0.7500 0.7500 0.0000; neighbours 8 O at 2.33–2.36 Å
Te ×16 at 0.5566 0.4651 0.8788; neighbours 3 O at 1.85–1.96 Å
O ×16 at 0.5922 0.6698 0.8714; neighbours 1 Te at 1.85 Å, 1 Na at 2.26 Å, 1 Y at 2.33 Å
O ×16 at 0.3747 0.4703 0.9476; neighbours 1 Te at 1.86 Å, 1 Y at 2.36 Å
O ×8 at 0.4516 0.4516 0.7500; neighbours 2 Te at 1.96 Å, 1 Na at 2.54 Å
Volume 265.0 Å³ per formula unit, formation energy -1.764 eV/atom

* * *

Reactions of solids, 0 K

Y2Te3 + 2 NdN ⟶ 2 YN + Nd2Te3
Formation energies (kJ/mol): Y2Te3 -811.8; NdN -304.8; YN -371.9; Nd2Te3 -831.3.
ΔE = 2×(-371.9) + 1×(-831.3) − 1×(-811.8) − 2×(-304.8) ≈ -154 ± 30 kJ/mol

Nd2S3 + Gd2Se3 ⟶ Nd2Se3 + Gd2S3
Formation energies (kJ/mol): Nd2S3 -1168; Gd2Se3 -1044; Nd2Se3 -1064; Gd2S3 -1155.
ΔE = 1×(-1064) + 1×(-1155) − 1×(-1168) − 1×(-1044) = -7 ± 30 kJ/mol

3 MgI2 + 2 YCl3 ⟶ 3 MgCl2 + 2 YI3
Formation energies (kJ/mol): MgI2 -367.5; YCl3 -1017.9; MgCl2 -643.6; YI3 -631.4.
ΔE = 3×(-643.6) + 2×(-631.4) − 3×(-367.5) − 2×(-1017.9) ≈ -55 ± 12 kJ/mol

CaCl2 + CdS ⟶ CaS + CdCl2
Formation energies (kJ/mol): CaCl2 -800.9; CdS -154.5; CaS -475.2; CdCl2 -394.3.
ΔE = 1×(-475.2) + 1×(-394.3) − 1×(-800.9) − 1×(-154.5) ≈ 86 ± 11 kJ/mol

3 ZnTe + Ga2Se3 ⟶ 3 ZnSe + Ga2Te3
Formation energies (kJ/mol): ZnTe -117; Ga2Se3 -358; ZnSe -178; Ga2Te3 -197.
ΔE = 3×(-178) + 1×(-197) − 3×(-117) − 1×(-358) = -22 ± 30 kJ/mol

2 MgCl2 + HfBr4 ⟶ 2 MgBr2 + HfCl4
Formation energies (kJ/mol): MgCl2 -643.6; HfBr4 -708.7; MgBr2 -512.0; HfCl4 -1003.1.
ΔE = 2×(-512.0) + 1×(-1003.1) − 2×(-643.6) − 1×(-708.7) ≈ -31 ± 8 kJ/mol

Al2Se3 + Y2O3 ⟶ Al2O3 + Y2Se3
Formation energies (kJ/mol): Al2Se3 -508.5; Y2O3 -1923.9; Al2O3 -1684.9; Y2Se3 -1059.7.
ΔE = 1×(-1684.9) + 1×(-1059.7) − 1×(-508.5) − 1×(-1923.9) ≈ -312 ± 30 kJ/mol

3 MgI2 + Sr3N2 ⟶ Mg3N2 + 3 SrI2
Formation energies (kJ/mol): MgI2 -367.46; Sr3N2 -285.97; Mg3N2 -437.53; SrI2 -567.79.
ΔE = 1×(-437.53) + 3×(-567.79) − 3×(-367.46) − 1×(-285.97) ≈ -753 ± 50 kJ/mol